Polymorphs of LiNdSe2 (calculated, machine-learned potential, ±0.6 kcal/mol)

1) I4_1/amd, 97.6 Å³ per formula unit, energy above the lowest 0.0 kcal/mol
   Li: 6 Se at 2.90–2.91 Å
   Nd: 6 Se at 2.90 Å
   Se: 3 Nd at 2.90 Å, 3 Li at 2.90–2.91 Å
2) P4/mmm, 97.5 Å³ per formula unit, energy above the lowest 5.0 kcal/mol
   Li: 6 Se at 2.82–2.94 Å
   Nd: 6 Se at 2.82–2.94 Å
   Se: 2 Li at 2.82 Å, 4 Nd at 2.94 Å
   Se: 2 Nd at 2.82 Å, 4 Li at 2.94 Å